# Relaxed crystal structure (calculated, ±3 kJ/mol per atom)

K4Cd2S4O19
Space group P2_1/c (No. 14), 116 atoms in the conventional cell
Cell: a = 9.610 Å, b = 9.530 Å, c = 19.944 Å, β = 103.49 °
K ×4; neighbours 9 O at 2.61–3.52 Å
K ×4; neighbours 9 O at 2.67–3.41 Å
K ×4; neighbours 9 O at 2.65–3.47 Å
K ×4; neighbours 9 O at 2.60–3.33 Å
Cd ×4; neighbours 5 O at 2.20–2.27 Å
Cd ×4; neighbours 5 O at 2.17–2.28 Å
S ×4; neighbours 4 O at 1.46–1.50 Å
S ×4; neighbours 4 O at 1.46–1.49 Å
S ×4; neighbours 4 O at 1.46–1.49 Å
S ×4; neighbours 4 O at 1.45–1.49 Å
O ×4; neighbours 1 S at 1.48 Å, 1 Cd at 2.28 Å, 2 K at 2.70–3.20 Å
O ×4; neighbours 1 O at 1.20 Å
O ×4; neighbours 1 S at 1.49 Å, 1 Cd at 2.17 Å, 1 K at 2.80 Å
O ×4; neighbours 1 S at 1.46 Å, 4 K at 2.68–3.46 Å
O ×4; neighbours 1 S at 1.50 Å, 1 Cd at 2.19 Å, 2 K at 2.75–2.92 Å
O ×4; neighbours 1 S at 1.46 Å, 2 K at 2.65–2.95 Å
O ×4; neighbours 1 S at 1.49 Å, 1 Cd at 2.21 Å, 1 K at 2.87 Å
O ×4; neighbours 1 S at 1.49 Å, 1 Cd at 2.23 Å, 1 K at 2.91 Å
O ×4; neighbours 1 S at 1.46 Å, 2 K at 2.62–2.67 Å
O ×4; neighbours 1 S at 1.47 Å, 1 Cd at 2.24 Å, 1 K at 2.98 Å
O ×4; neighbours 1 S at 1.46 Å, 3 K at 2.60–2.97 Å
O ×4; neighbours 3 K at 3.03–3.41 Å
O ×4; neighbours 1 S at 1.48 Å, 1 Cd at 2.27 Å, 2 K at 2.95–3.02 Å
O ×4; neighbours 1 S at 1.49 Å, 1 Cd at 2.22 Å, 3 K at 2.80–3.52 Å
O ×4; neighbours 1 S at 1.46 Å, 3 K at 2.76–2.88 Å
O ×4; neighbours 1 S at 1.45 Å, 2 K at 2.61–2.85 Å
O ×4; neighbours 1 S at 1.48 Å, 1 Cd at 2.22 Å, 1 K at 2.72 Å
O ×4; neighbours 1 O at 1.20 Å, 1 K at 2.93 Å
O ×4; neighbours 1 S at 1.49 Å, 1 Cd at 2.20 Å, 2 K at 2.65–2.86 Å
Volume 444.0 Å³ per formula unit, formation energy −4490 kJ/mol